# Crystal structures (calculated, from a machine-learned potential, ±0.05 eV per atom)

### Re2Al
Space group I4/mmm (No. 139), 6 atoms in the conventional cell
Cell: a = 2.972 Å, c = 9.579 Å
Al ×2 at 0.0000 0.0000 0.0000; neighbours 10 Re at 2.65–3.18 Å, 4 Al at 2.97 Å
Re ×4 at 0.0000 0.0000 0.3318; neighbours 9 Re at 2.62–3.22 Å, 5 Al at 2.65–3.18 Å
Volume 42.3 Å³ per formula unit, formation energy -0.66 eV per formula unit
Same arrangement of atoms: Zr2Pd

### CsCo2Er13I24
Space group Pa-3 (No. 205), 160 atoms in the conventional cell
Cell: a = 17.879 Å
Cs ×4 at 0.5000 0.5000 0.0000; neighbours 12 I at 4.11–4.15 Å
Er ×24 at 0.6855 0.3298 0.1680; neighbours 5 I at 3.02–3.25 Å
Er ×24 at 0.8302 0.0241 0.6725; neighbours 5 I at 3.00–3.26 Å
Er ×4 at 0.5000 0.0000 0.0000; neighbours 6 I at 2.99 Å
Co ×8 at 0.1693 0.8307 0.3307
I ×24 at 0.6667 0.6618 0.9964; neighbours 3 Er at 3.05–3.25 Å, 1 Cs at 4.15 Å
I ×24 at 0.1636 0.1579 0.3313; neighbours 3 Er at 3.05–3.26 Å
I ×24 at 0.6643 0.5009 0.8389; neighbours 2 Er at 3.00–3.02 Å, 1 Cs at 4.11 Å
I ×24 at 0.0008 0.3327 0.9971; neighbours 3 Er at 2.99–3.14 Å
Volume 1428.7 Å³ per formula unit, formation energy -56.34 eV per formula unit

### MgSi2
Space group P-1 (No. 2), 24 atoms in the conventional cell
Cell: a = 6.482 Å, b = 6.796 Å, c = 10.802 Å, α = 84.38 °, β = 89.92 °, γ = 80.96 °
Mg ×2 at 0.7391 0.1671 0.7409; neighbours 4 Si at 2.66–2.76 Å, 3 Mg at 3.25–3.36 Å
Mg ×2 at 0.2221 0.5886 0.0065; neighbours 5 Si at 2.70–3.01 Å, 4 Mg at 3.19–3.36 Å
Mg ×2 at 0.4234 0.3383 0.2594; neighbours 6 Si at 2.59–3.00 Å, 3 Mg at 3.23–3.37 Å
Mg ×2 at 0.2108 0.0109 0.8474; neighbours 6 Si at 2.73–2.82 Å, 3 Mg at 3.19–3.37 Å
Si ×2 at 0.5493 0.3237 0.5280; neighbours 3 Si at 2.34–2.40 Å, 2 Mg at 2.66–3.00 Å
Si ×2 at 0.1199 0.1981 0.1276; neighbours 2 Si at 2.42–2.48 Å, 5 Mg at 2.75–3.01 Å
Si ×2 at 0.5532 0.8231 0.9828; neighbours 3 Si at 2.34–2.46 Å, 5 Mg at 2.73–2.94 Å
Si ×2 at 0.7348 0.1224 0.3837; neighbours 3 Si at 2.34–2.38 Å, 2 Mg at 2.59–2.74 Å
Si ×2 at 0.3841 0.3671 0.8252; neighbours 2 Si at 2.34–2.43 Å, 4 Mg at 2.61–2.81 Å
Si ×2 at 0.7749 0.7869 0.4687; neighbours 4 Si at 2.34–2.39 Å
Si ×2 at 0.0280 0.2778 0.3424; neighbours 4 Si at 2.34–2.48 Å, 1 Mg at 2.79 Å
Si ×2 at 0.0680 0.3730 0.7033; neighbours 3 Si at 2.36–2.43 Å, 2 Mg at 2.74–2.81 Å
Volume 58.4 Å³ per formula unit, formation energy 0.37 eV per formula unit